Relaxed crystal structures (computed, ±0.05 eV/atom)

ErPdIn
Space group P-62m (No. 189), 9 atoms in the conventional cell
Cell: a = 7.614 Å, c = 3.708 Å
Er ×3; neighbours 5 Pd at 2.97–3.08 Å, 6 In at 3.14–3.28 Å, 6 Er at 3.71–4.01 Å
In ×3; neighbours 4 Pd at 2.73–2.85 Å, 6 Er at 3.14–3.28 Å, 2 In at 3.46 Å
Pd ×1; neighbours 6 In at 2.73 Å, 3 Er at 3.08 Å
Pd ×2; neighbours 3 In at 2.85 Å, 6 Er at 2.97 Å
Volume 62.1 Å³ per formula unit, formation energy -0.947 eV/atom

BaCuSe2O6
Space group P2_1/c (No. 14), 40 atoms in the conventional cell
Cell: a = 5.222 Å, b = 13.151 Å, c = 8.879 Å, β = 90.03 °
Ba ×4; neighbours 11 O at 2.77–3.34 Å
Cu ×4; neighbours 5 O at 1.93–2.33 Å
Se ×4; neighbours 3 O at 1.67–1.71 Å
Se ×4; neighbours 3 O at 1.67–1.71 Å
O ×4; neighbours 1 Se at 1.67 Å, 1 Cu at 2.33 Å, 2 Ba at 2.92–3.02 Å
O ×4; neighbours 1 Se at 1.71 Å, 1 Cu at 1.93 Å, 2 Ba at 2.89–3.01 Å
O ×4; neighbours 1 Se at 1.71 Å, 1 Cu at 1.97 Å, 1 Ba at 2.79 Å
O ×4; neighbours 1 Se at 1.67 Å, 2 Ba at 2.77–2.90 Å
O ×4; neighbours 1 Se at 1.70 Å, 1 Cu at 1.94 Å, 2 Ba at 2.79–3.34 Å
O ×4; neighbours 1 Se at 1.70 Å, 1 Cu at 2.02 Å, 2 Ba at 2.84 Å
Volume 152.4 Å³ per formula unit, formation energy -1.548 eV/atom

Na3MgZr3P5SO24
Space group P1 (No. 1), 111 atoms in the conventional cell
Cell: a = 8.806 Å, b = 8.808 Å, c = 22.399 Å, α = 89.51 °, β = 89.54 °, γ = 60.08 °
Na: neighbours 5 to 8 O at 2.27–3.03 Å
Mg: neighbours 6 O at 1.97–2.29 Å
Zr: neighbours 6 O at 1.98–2.20 Å
P: neighbours 4 O at 1.48–1.57 Å
S: neighbours 4 O at 1.43–1.50 Å
O: neighbours 0 to 1 P at 1.48–1.57 Å, 0 to 1 Mg at 1.97–2.29 Å, 0 to 2 Na at 2.27–3.03 Å, 0 to 1 S at 1.43–1.50 Å, 0 to 1 Zr at 1.98–2.20 Å
Volume 501.9 Å³ per formula unit, formation energy -2.846 eV/atom

PbO2
Space group Pnma (No. 62), 12 atoms in the conventional cell
Cell: a = 8.023 Å, b = 3.456 Å, c = 5.572 Å
Pb ×4; neighbours 7 O at 2.18–2.28 Å
O ×4; neighbours 4 Pb at 2.22–2.28 Å
O ×4; neighbours 3 Pb at 2.18–2.20 Å
Volume 38.6 Å³ per formula unit, formation energy -0.867 eV/atom